Crystal structures of Li3Fe5OF11 (computed, from a machine-learned potential, ±7 meV/atom)

a) P1, 218.4 Å³ per formula unit, energy above the lowest 0 meV/atom
   Li: 4 to 6 F at 1.88–2.36 Å, 0 to 1 O at 1.92 Å
   Fe: 0 to 1 O at 1.93–1.96 Å, 5 to 6 F at 1.98–2.27 Å
   O: 1 Li at 1.92 Å, 3 Fe at 1.93–1.96 Å
   F: 2 to 3 Fe at 1.98–2.27 Å, 0 to 2 Li at 1.88–2.36 Å
b) P1, 217.8 Å³ per formula unit, energy above the lowest 9 meV/atom
   Li: 5 to 6 F at 1.91–2.34 Å, 0 to 1 O at 2.22 Å
   Fe: 5 to 6 F at 1.98–2.21 Å, 0 to 1 O at 1.90–1.95 Å
   O: 3 Fe at 1.90–1.95 Å, 1 Li at 2.22 Å
   F: 1 to 2 Li at 1.91–2.34 Å, 2 to 3 Fe at 1.98–2.21 Å